Crystal structures of NH (calculated, ±7 meV/atom)

1) Pmna, 17.7 Å³ per formula unit, relative energy 0 meV/atom; a = 8.851 Å, b = 3.724 Å, c = 8.616 Å
   H: 1 N at 1.03 Å
   N: 0 to 4 H at 1.03 Å, 0 to 2 N at 1.18 Å
2) P2_1/c, 17.1 Å³ per formula unit, relative energy 98 meV/atom; a = 5.560 Å, b = 5.562 Å, c = 12.067 Å, β = 113.3 °
   H: 1 N at 1.02–1.04 Å
   N: 1 to 2 N at 1.17–1.44 Å, 0 to 3 H at 1.02–1.04 Å
3) P-1, 16.7 Å³ per formula unit, relative energy 206 meV/atom; a = 6.236 Å, b = 6.940 Å, c = 7.056 Å, α = 67.1 °, β = 77.4 °, γ = 73.8 °
   H: 1 N at 1.01 Å
   N: 0 to 2 H at 1.01 Å, 1 to 2 N at 1.25–1.43 Å

* * *

Crystal structures of H8N2SO4

a) P1, 119.3 Å³ per formula unit, relative energy 3 meV/atom
   H: 1 N at 1.02 Å
   S: 4 O at 1.47–1.49 Å
   N: 4 H at 1.02 Å
   O: 1 S at 1.47–1.49 Å
b) Pnma, 122.3 Å³ per formula unit, relative energy 5 meV/atom
   H: 1 N at 1.02 Å
   S: 4 O at 1.48 Å
   N: 4 H at 1.02 Å
   O: 1 S at 1.48 Å
c) Pna2_1, 122.2 Å³ per formula unit, relative energy 0 meV/atom
   H: 1 N at 1.02 Å
   S: 4 O at 1.47–1.49 Å
   N: 4 H at 1.02 Å
   O: 1 S at 1.47–1.49 Å

* * *

Relaxed crystal structures (±0.05 eV per atom)

### H4NOF
Space group Pbca (No. 61), 112 atoms in the conventional cell
Cell: a = 6.393 Å, b = 13.404 Å, c = 9.759 Å
H ×8 at 0.2058 0.3129 0.9184; neighbours 1 N at 1.04 Å
H ×8 at 0.9821 0.3412 0.0106; neighbours 1 N at 1.04 Å
H ×8 at 0.0992 0.2305 0.0304; neighbours 1 N at 1.02 Å
H ×8 at 0.9372 0.2885 0.7808; neighbours 1 O at 1.01 Å
H ×8 at 0.0323 0.4569 0.6809; neighbours 1 N at 1.05 Å
H ×8 at 0.1215 0.5516 0.7847; neighbours 1 N at 1.04 Å
H ×8 at 0.9863 0.5772 0.6408; neighbours 1 N at 1.03 Å
H ×8 at 0.2771 0.4837 0.5403; neighbours 1 O at 1.01 Å
N ×8 at 0.0676 0.2860 0.9613; neighbours 3 H at 1.02–1.04 Å, 1 O at 1.41 Å
N ×8 at 0.0925 0.5293 0.6848; neighbours 3 H at 1.03–1.05 Å, 1 O at 1.41 Å
O ×8 at 0.9387 0.2416 0.8616; neighbours 1 H at 1.01 Å, 1 N at 1.41 Å
O ×8 at 0.2851 0.5348 0.6157; neighbours 1 H at 1.01 Å, 1 N at 1.41 Å
F ×8 at 0.9264 0.3495 0.6559
F ×8 at 0.2791 0.4072 0.4316
Volume 52.3 Å³ per formula unit, formation energy -5.60 eV per formula unit

### H10PN2O4F
Space group P2_1/c (No. 14), 72 atoms in the conventional cell
Cell: a = 6.265 Å, b = 8.227 Å, c = 12.667 Å, β = 98.99 °
P ×4 at 0.7940 0.9230 0.6398; neighbours 3 O at 1.51 Å, 1 F at 1.59 Å
H ×4 at 0.1063 0.9377 0.8217; neighbours 1 O at 0.97 Å
H ×4 at 0.8201 0.5740 0.5964; neighbours 1 O at 0.98 Å
H ×4 at 0.1898 0.7778 0.6191; neighbours 1 N at 1.03 Å
H ×4 at 0.4345 0.7209 0.5917; neighbours 1 N at 1.03 Å
H ×4 at 0.2109 0.6376 0.5233; neighbours 1 N at 1.03 Å
H ×4 at 0.8097 0.6065 0.8442; neighbours 1 N at 1.03 Å
H ×4 at 0.2846 0.5933 0.6545; neighbours 1 N at 1.03 Å
H ×4 at 0.6746 0.7843 0.8122; neighbours 1 N at 1.03 Å
H ×4 at 0.6870 0.7015 0.9359; neighbours 1 N at 1.04 Å
H ×4 at 0.5438 0.8915 0.3282; neighbours 1 N at 1.03 Å
N ×4 at 0.6791 0.8225 0.3552; neighbours 4 H at 1.03 Å
N ×4 at 0.2800 0.6821 0.5970; neighbours 4 H at 1.03 Å
O ×4 at 0.1328 0.9610 0.8979; neighbours 2 H at 0.97 Å
O ×4 at 0.0345 0.9279 0.6764; neighbours 1 P at 1.51 Å
O ×4 at 0.6598 0.5360 0.2255; neighbours 1 P at 1.51 Å
O ×4 at 0.2852 0.2737 0.9240; neighbours 1 P at 1.51 Å
F ×4 at 0.2521 0.5676 0.9437; neighbours 1 P at 1.59 Å
Volume 161.2 Å³ per formula unit, formation energy -21.25 eV per formula unit

### H8PN2O3F
Space group Pna2_1 (No. 33), 60 atoms in the conventional cell
Cell: a = 7.884 Å, b = 11.381 Å, c = 5.969 Å
P ×4 at 0.8100 0.1274 0.2505; neighbours 3 O at 1.49–1.52 Å, 1 F at 1.59 Å
H ×4 at 0.3987 0.7168 0.1040; neighbours 1 N at 1.02 Å
H ×4 at 0.3369 0.6092 0.2756; neighbours 1 N at 1.03 Å
H ×4 at 0.5242 0.6758 0.3245; neighbours 1 N at 1.03 Å
H ×4 at 0.3392 0.7480 0.3650; neighbours 1 N at 1.04 Å
H ×4 at 0.4864 0.0297 0.2849; neighbours 1 N at 1.03 Å
H ×4 at 0.3232 0.1237 0.3139; neighbours 1 N at 1.04 Å
H ×4 at 0.2964 0.9776 0.3687; neighbours 1 N at 1.03 Å
H ×4 at 0.3223 0.0217 0.1047; neighbours 1 N at 1.03 Å
N ×4 at 0.1434 0.5388 0.7687; neighbours 4 H at 1.03 Å
N ×4 at 0.9027 0.8124 0.2657; neighbours 4 H at 1.02 Å
O ×4 at 0.2883 0.9813 0.8210; neighbours 1 P at 1.52 Å
O ×4 at 0.7892 0.1529 0.0030; neighbours 1 P at 1.51 Å
O ×4 at 0.7057 0.7306 0.9039; neighbours 1 P at 1.49 Å
F ×4 at 0.5025 0.4140 0.2707; neighbours 1 P at 1.59 Å
Volume 133.9 Å³ per formula unit, formation energy -17.87 eV per formula unit

### H5PNO3F
Space group P2_1/c (No. 14), 88 atoms in the conventional cell
Cell: a = 7.378 Å, b = 15.490 Å, c = 8.638 Å, β = 124.40 °
P ×4 at 0.0352 0.9631 0.2778; neighbours 3 O at 1.49–1.56 Å, 1 F at 1.56 Å
P ×4 at 0.5963 0.7969 0.7227; neighbours 3 O at 1.49–1.56 Å, 1 F at 1.57 Å
H ×4 at 0.3201 0.1019 0.4001; neighbours 1 O at 1.01 Å
H ×4 at 0.1495 0.6327 0.2495; neighbours 1 N at 1.03 Å
H ×4 at 0.2217 0.7207 0.3847; neighbours 1 N at 1.03 Å
H ×4 at 0.7836 0.2752 0.8111; neighbours 1 N at 1.03 Å
H ×4 at 0.9795 0.7172 0.1730; neighbours 1 N at 1.02 Å
H ×4 at 0.8553 0.8823 0.0291; neighbours 1 O at 1.01 Å
H ×4 at 0.6121 0.5282 0.7285; neighbours 1 N at 1.03 Å
H ×4 at 0.5797 0.0276 0.7222; neighbours 1 N at 1.03 Å
H ×4 at 0.6517 0.0355 0.9436; neighbours 1 N at 1.03 Å
H ×4 at 0.4683 0.6190 0.7013; neighbours 1 N at 1.03 Å
N ×4 at 0.1399 0.6991 0.2479; neighbours 4 H at 1.02–1.03 Å
N ×4 at 0.4644 0.5528 0.6935; neighbours 4 H at 1.03 Å
O ×4 at 0.3688 0.1640 0.4255; neighbours 1 H at 1.01 Å, 1 P at 1.56 Å
O ×4 at 0.2523 0.0064 0.3683; neighbours 1 P at 1.49 Å
O ×4 at 0.1675 0.5167 0.3044; neighbours 1 P at 1.49 Å
O ×4 at 0.0121 0.8941 0.1361; neighbours 1 H at 1.01 Å, 1 P at 1.56 Å
O ×4 at 0.6173 0.8620 0.8584; neighbours 1 P at 1.49 Å
O ×4 at 0.5982 0.2383 0.8703; neighbours 1 P at 1.49 Å
F ×4 at 0.8029 0.7362 0.8345; neighbours 1 P at 1.57 Å
F ×4 at 0.9511 0.4069 0.0656; neighbours 1 P at 1.56 Å
Volume 101.8 Å³ per formula unit, formation energy -16.01 eV per formula unit

### SnH5PNO4F
Space group Pnma (No. 62), 52 atoms in the conventional cell
Cell: a = 6.660 Å, b = 5.269 Å, c = 15.036 Å
Sn ×4 at 0.1535 0.7500 0.3017; neighbours 1 F at 2.05 Å, 2 O at 2.11 Å
P ×4 at 0.8797 0.2500 0.3378; neighbours 4 O at 1.51–1.58 Å
H ×4 at 0.5533 0.2500 0.3315; neighbours 1 O at 1.00 Å
H ×4 at 0.5721 0.7500 0.4629; neighbours 1 N at 1.03 Å
H ×4 at 0.8220 0.7500 0.4532; neighbours 1 N at 1.02 Å
H ×8 at 0.7148 0.9094 0.5358; neighbours 1 N at 1.02 Å
N ×4 at 0.7053 0.7500 0.4973; neighbours 4 H at 1.02 Å
O ×4 at 0.6606 0.2500 0.3779; neighbours 1 H at 1.00 Å, 1 P at 1.58 Å
O ×8 at 0.9841 0.0141 0.3759; neighbours 1 P at 1.54 Å, 1 Sn at 2.11 Å
O ×4 at 0.8673 0.2500 0.2374; neighbours 1 P at 1.51 Å
F ×4 at 0.3368 0.7500 0.4110; neighbours 1 Sn at 2.05 Å
Volume 131.9 Å³ per formula unit, formation energy -19.43 eV per formula unit

### SnH4NSO4F
Space group P2_1/c (No. 14), 48 atoms in the conventional cell
Cell: a = 5.379 Å, b = 13.447 Å, c = 7.598 Å, β = 93.40 °
Sn ×4 at 0.3682 0.6454 0.7969; neighbours 1 F at 2.08 Å, 1 N at 2.22 Å, 3 O at 2.27–2.88 Å
H ×4 at 0.7660 0.9592 0.1906; neighbours 1 N at 1.02 Å
H ×4 at 0.8022 0.8441 0.1228; neighbours 1 N at 1.02 Å
H ×4 at 0.8758 0.1304 0.1347; neighbours 1 O at 1.01 Å
H ×4 at 0.6203 0.9199 0.0070; neighbours 1 N at 1.02 Å
S ×4 at 0.8186 0.6042 0.1777; neighbours 4 O at 1.44–1.56 Å
N ×4 at 0.6763 0.9001 0.1323; neighbours 3 H at 1.02 Å, 1 Sn at 2.22 Å
O ×4 at 0.8154 0.5926 0.9895; neighbours 1 S at 1.44 Å, 1 Sn at 2.83 Å
O ×4 at 0.1000 0.8953 0.7411; neighbours 1 H at 1.01 Å, 1 S at 1.56 Å
O ×4 at 0.7089 0.8057 0.7410; neighbours 1 S at 1.44 Å, 1 Sn at 2.88 Å
O ×4 at 0.7094 0.5169 0.2645; neighbours 1 S at 1.48 Å, 1 Sn at 2.27 Å
F ×4 at 0.1777 0.8351 0.0531; neighbours 1 Sn at 2.08 Å
Volume 137.1 Å³ per formula unit, formation energy -14.39 eV per formula unit

### H9N2TeSO5F3
Space group P1 (No. 1), 42 atoms in the conventional cell
Cell: a = 6.969 Å, b = 7.439 Å, c = 8.526 Å, α = 78.51 °, β = 89.02 °, γ = 73.68 °
Te ×1 at 0.0070 0.9978 0.9896; neighbours 3 F at 1.88–2.01 Å, 1 O at 1.89 Å
Te ×1 at 0.6380 0.3961 0.4990; neighbours 2 O at 1.88–2.32 Å, 3 F at 1.93–2.01 Å
H ×1 at 0.1555 0.4994 0.8440; neighbours 1 N at 1.03 Å
H ×1 at 0.0339 0.6407 0.6772; neighbours 1 N at 1.02 Å
H ×1 at 0.5904 0.7589 0.7945; neighbours 1 N at 1.03 Å
H ×1 at 0.4604 0.9157 0.6377; neighbours 1 N at 1.03 Å
H ×1 at 0.2219 0.4268 0.1674; neighbours 1 N at 1.03 Å
H ×1 at 0.4521 0.8839 0.1598; neighbours 1 N at 1.02 Å
H ×1 at 0.6982 0.9085 0.6774; neighbours 1 N at 1.03 Å
H ×1 at 0.2951 0.7129 0.9879; neighbours 1 O at 0.99 Å
H ×1 at 0.9185 0.5059 0.8029; neighbours 1 N at 1.03 Å
H ×1 at 0.0708 0.3560 0.3110; neighbours 1 N at 1.03 Å
H ×1 at 0.6572 0.3865 0.2170; neighbours 1 O at 0.99 Å
H ×1 at 0.6211 0.8251 0.3126; neighbours 1 N at 1.02 Å
H ×1 at 0.1865 0.5204 0.3316; neighbours 1 N at 1.02 Å
H ×1 at 0.1033 0.3977 0.6996; neighbours 1 N at 1.02 Å
H ×1 at 0.5171 0.9969 0.7939; neighbours 1 N at 1.02 Å
H ×1 at 0.3968 0.9699 0.3263; neighbours 1 N at 1.03 Å
H ×1 at 0.5583 0.0480 0.1991; neighbours 1 N at 1.03 Å
H ×1 at 0.0031 0.5734 0.1911; neighbours 1 N at 1.02 Å
S ×1 at 0.0700 0.0512 0.5726; neighbours 4 O at 1.45–1.51 Å
S ×1 at 0.5463 0.3656 0.9335; neighbours 4 O at 1.46–1.49 Å
N ×1 at 0.0527 0.5120 0.7543; neighbours 4 H at 1.02 Å
N ×1 at 0.5668 0.8943 0.7270; neighbours 4 H at 1.02 Å
N ×1 at 0.5081 0.9323 0.2481; neighbours 4 H at 1.02 Å
N ×1 at 0.1207 0.4681 0.2515; neighbours 4 H at 1.02 Å
O ×1 at 0.2526 0.9545 0.5036; neighbours 1 S at 1.45 Å
O ×1 at 0.6569 0.2421 0.0821; neighbours 1 S at 1.49 Å
O ×1 at 0.3528 0.4853 0.9803; neighbours 1 S at 1.49 Å
O ×1 at 0.9475 0.2081 0.4426; neighbours 1 S at 1.51 Å, 1 Te at 2.32 Å
O ×1 at 0.5082 0.2464 0.8277; neighbours 1 S at 1.46 Å
O ×1 at 0.6630 0.4915 0.8539; neighbours 1 S at 1.47 Å
O ×1 at 0.1160 0.1412 0.7017; neighbours 1 S at 1.48 Å
O ×1 at 0.9520 0.9208 0.6372; neighbours 1 S at 1.46 Å
O ×1 at 0.2756 0.8472 0.9992; neighbours 1 H at 0.99 Å, 1 Te at 1.89 Å
O ×1 at 0.6495 0.4879 0.2781; neighbours 1 H at 0.99 Å, 1 Te at 1.88 Å
F ×1 at 0.9326 0.7551 0.9896; neighbours 1 Te at 2.01 Å
F ×1 at 0.5212 0.2087 0.4355; neighbours 1 Te at 1.96 Å
F ×1 at 0.7216 0.6342 0.4989; neighbours 1 Te at 2.01 Å
F ×1 at 0.1265 0.1779 0.0558; neighbours 1 Te at 1.94 Å
F ×1 at 0.3647 0.5522 0.4879; neighbours 1 Te at 1.93 Å
F ×1 at 0.9819 0.9172 0.2099; neighbours 1 Te at 1.88 Å
Volume 207.7 Å³ per formula unit, formation energy -24.52 eV per formula unit

### ScH12N3O3F6
Space group R3c (No. 161), 150 atoms in the conventional cell
Cell: a = 11.505 Å, c = 11.534 Å
Sc ×6 at 0.0000 0.0000 0.9499; neighbours 6 F at 2.01–2.03 Å
H ×18 at 0.8879 0.5554 0.4297; neighbours 1 O at 1.00 Å
H ×18 at 0.0311 0.7531 0.3661; neighbours 1 N at 1.03 Å
H ×18 at 0.7502 0.9814 0.6456; neighbours 1 N at 1.03 Å
H ×18 at 0.1571 0.7395 0.4307; neighbours 1 N at 1.04 Å
N ×18 at 0.0675 0.6894 0.3854; neighbours 3 H at 1.03 Å, 1 O at 1.41 Å
O ×18 at 0.9795 0.5885 0.4620; neighbours 1 H at 1.00 Å, 1 N at 1.41 Å
F ×18 at 0.7471 0.5009 0.3838; neighbours 1 Sc at 2.03 Å
F ×18 at 0.2793 0.7764 0.5185; neighbours 1 Sc at 2.01 Å
Volume 220.4 Å³ per formula unit, formation energy -34.33 eV per formula unit
Same arrangement of atoms: FeH12N3O3F6